## Crystal structures of Ba2MgFe2B2P4O18 (calculated, ±19 kJ/mol)

a) P1, 381.4 Å³ per formula unit, energy above the lowest 230.3 kJ/mol
   Ba: 9 to 10 O at 2.63–3.61 Å
   Mg: 5 O at 1.92–2.27 Å
   Fe: 5 O at 1.91–2.19 Å
   B: 3 O at 1.29–1.44 Å
   P: 4 O at 1.50–1.62 Å
   O: 0 to 1 P at 1.50–1.62 Å, 0 to 1 Fe at 1.91–2.19 Å, 0 to 2 Ba at 2.63–3.61 Å, 0 to 1 Mg at 1.92–2.27 Å, 0 to 1 B at 1.29–1.44 Å
b) P-1, 346.4 Å³ per formula unit, energy above the lowest 34.2 kJ/mol
   Ba: 11 O at 2.68–3.62 Å
   Mg: 4 O at 1.92–2.02 Å
   Fe: 6 O at 1.96–2.32 Å
   B: 4 O at 1.39–1.52 Å
   P: 4 O at 1.50–1.58 Å
   O: 0 to 1 P at 1.50–1.58 Å, 0 to 1 Fe at 1.96–2.32 Å, 0 to 2 Ba at 2.68–3.62 Å, 0 to 1 B at 1.39–1.52 Å, 0 to 1 Mg at 1.92–2.02 Å
c) P1, 345.3 Å³ per formula unit, energy above the lowest 0.0 kJ/mol
   Ba: 11 O at 2.69–3.64 Å
   Mg: 6 O at 1.97–2.23 Å
   Fe: 4 to 6 O at 1.91–2.28 Å
   B: 4 O at 1.39–1.52 Å
   P: 4 O at 1.50–1.57 Å
   O: 0 to 1 P at 1.50–1.57 Å, 0 to 1 Mg at 1.97–2.23 Å, 0 to 2 Ba at 2.69–3.64 Å, 0 to 2 Fe at 1.91–2.28 Å, 0 to 1 B at 1.39–1.52 Å


## Crystal structures of Ba2MgFeWO6 (±7 meV/atom)

1) P1, 182.7 Å³ per formula unit, relative energy 74 meV/atom; a = 5.951 Å, b = 6.089 Å, c = 6.244 Å, α = 67.0 °, β = 78.0 °, γ = 61.4 °
   Ba: 8 to 9 O at 2.64–3.55 Å
   Mg: 4 O at 1.94–2.19 Å
   Fe: 4 O at 1.90–1.99 Å, 1 W at 2.71 Å
   W: 3 O at 1.77–1.88 Å, 1 Fe at 2.71 Å
   O: 0 to 1 Fe at 1.90–1.99 Å, 0 to 1 Mg at 1.94–2.19 Å, 2 to 3 Ba at 2.64–3.55 Å, 0 to 1 W at 1.77–1.88 Å
2) P1, 161.6 Å³ per formula unit, relative energy 0 meV/atom; a = 5.752 Å, b = 5.788 Å, c = 6.308 Å, α = 88.3 °, β = 63.2 °, γ = 62.3 °
   Ba: 11 O at 2.65–3.63 Å
   Mg: 3 O at 1.91 Å
   Fe: 3 O at 1.83–1.97 Å
   W: 6 O at 1.89–2.11 Å
   O: 0 to 1 Mg at 1.91 Å, 1 W at 1.89–2.11 Å, 3 to 4 Ba at 2.65–3.63 Å, 0 to 1 Fe at 1.83–1.97 Å
3) Cm, 161.2 Å³ per formula unit, relative energy 2 meV/atom; a = 11.309 Å, b = 5.588 Å, c = 5.452 Å, β = 110.6 °
   Ba: 10 O at 2.59–3.57 Å
   Mg: 5 O at 1.97–2.12 Å
   Fe: 4 O at 2.00–2.04 Å
   W: 6 O at 1.85–2.21 Å
   O: 0 to 1 Mg at 1.97–2.12 Å, 0 to 1 Fe at 2.00–2.04 Å, 1 W at 1.85–2.21 Å, 3 to 4 Ba at 2.59–3.57 Å


## Crystal structures of Ba2MgHoRuO6 (±7 kJ/mol)

A) P1, 164.5 Å³ per formula unit, relative energy 205.6 kJ/mol; a = 5.847 Å, b = 5.906 Å, c = 5.983 Å, α = 89.3 °, β = 68.6 °, γ = 60.8 °
   Ba: 9 to 10 O at 2.50–3.33 Å
   Ho: 6 O at 2.16–2.45 Å
   Mg: 4 O at 1.91–2.00 Å
   Ru: 5 O at 1.91–2.27 Å
   O: 0 to 1 Ru at 1.91–2.27 Å, 1 Ho at 2.16–2.45 Å, 2 to 4 Ba at 2.50–3.33 Å, 0 to 1 Mg at 1.91–2.00 Å
B) P1, 157.1 Å³ per formula unit, relative energy 0.0 kJ/mol; a = 5.734 Å, b = 5.746 Å, c = 6.380 Å, α = 64.0 °, β = 63.4 °, γ = 60.5 °
   Ba: 9 O at 2.64–3.16 Å
   Ho: 6 O at 2.20–2.25 Å
   Mg: 6 O at 2.12–2.21 Å
   Ru: 6 O at 2.03–2.16 Å
   O: 1 Ru at 2.03–2.16 Å, 1 Mg at 2.12–2.21 Å, 1 Ho at 2.20–2.25 Å, 3 Ba at 2.64–3.16 Å
C) Immm, 159.2 Å³ per formula unit, relative energy 254.3 kJ/mol; a = 5.837 Å, b = 6.004 Å, c = 9.087 Å
   Ba: 12 O at 2.81–3.44 Å
   Ho: 6 O at 2.15–2.39 Å
   Mg: 4 O at 1.98 Å
   Ru: 6 O at 2.04–2.15 Å
   O: 0 to 1 Mg at 1.98 Å, 1 Ru at 2.04–2.15 Å, 1 Ho at 2.15–2.39 Å, 4 Ba at 2.81–3.44 Å


## Crystal structures of Ba2MgIn (±0.6 kcal/mol)

a) Fm-3m, 152.5 Å³ per formula unit, energy above the lowest 0.1 kcal/mol; a = 8.481 Å
   Ba (0.250, 0.250, 0.750): 4 In at 3.67 Å, 4 Mg at 3.67 Å, 6 Ba at 4.24 Å
   Mg (0.000, 0.500, 0.500): 8 Ba at 3.67 Å
   In (0.000, 0.000, 0.500): 8 Ba at 3.67 Å

b) Amm2, 150.7 Å³ per formula unit, energy above the lowest 0.0 kcal/mol; a = 4.119 Å, b = 8.915 Å, c = 8.208 Å
   Ba (0.500, 0.278, 0.878): 4 Mg at 3.60–3.79 Å, 4 In at 3.65–3.72 Å, 6 Ba at 3.95–4.96 Å
   Mg (0.000, 0.500, 0.574): 1 In at 3.32 Å, 8 Ba at 3.60–3.79 Å
   In (0.000, 0.500, 0.169): 1 Mg at 3.32 Å, 8 Ba at 3.65–3.72 Å


## Crystal structures of Ba2MgLaNbO6 (±7 meV/atom)

a) P1, 192.9 Å³ per formula unit, relative energy 0 meV/atom
   Ba: 6 to 7 O at 2.61–3.41 Å
   La: 7 O at 2.27–3.15 Å
   Mg: 5 O at 2.02–2.18 Å
   Nb: 4 O at 1.92–2.00 Å
   O: 0 to 1 Mg at 2.02–2.18 Å, 1 to 2 La at 2.27–3.15 Å, 1 to 3 Ba at 2.61–3.41 Å, 0 to 1 Nb at 1.92–2.00 Å

b) P1, 178.3 Å³ per formula unit, relative energy 69 meV/atom
   Ba: 7 to 8 O at 2.63–3.53 Å
   La: 6 O at 2.32–2.55 Å
   Mg: 5 O at 2.01–2.12 Å
   Nb: 5 O at 1.87–2.15 Å
   O: 0 to 1 Nb at 1.87–2.15 Å, 1 La at 2.32–2.55 Å, 2 to 4 Ba at 2.63–3.53 Å, 0 to 1 Mg at 2.01–2.12 Å


## Crystal structures of Ba2MgLuSbO6 (±1.7 kcal/mol)

1) P1, 184.6 Å³ per formula unit, relative energy 14.2 kcal/mol
   Ba: 6 to 7 O at 2.55–3.26 Å, 0 to 1 Sb at 3.32 Å
   Lu: 6 O at 2.10–2.45 Å
   Mg: 6 O at 2.00–2.39 Å
   Sb: 4 O at 1.96–2.26 Å, 1 Ba at 3.32 Å
   O: 1 Mg at 2.00–2.39 Å, 1 Lu at 2.10–2.45 Å, 2 to 3 Ba at 2.55–3.26 Å, 0 to 1 Sb at 1.96–2.26 Å

2) P1, 194.0 Å³ per formula unit, relative energy 30.8 kcal/mol
   Ba: 7 O at 2.46–3.60 Å
   Lu: 6 O at 2.14–2.44 Å
   Mg: 4 O at 1.96–2.05 Å
   Sb: 3 O at 1.94–2.06 Å
   O: 0 to 1 Mg at 1.96–2.05 Å, 1 Lu at 2.14–2.44 Å, 2 to 3 Ba at 2.46–3.60 Å, 0 to 1 Sb at 1.94–2.06 Å

3) P1, 185.6 Å³ per formula unit, relative energy 0.0 kcal/mol
   Ba: 7 to 8 O at 2.50–3.30 Å
   Lu: 6 O at 2.11–2.43 Å
   Mg: 4 O at 1.92–2.09 Å
   Sb: 3 O at 1.93–1.97 Å
   O: 0 to 1 Mg at 1.92–2.09 Å, 1 Lu at 2.11–2.43 Å, 2 to 3 Ba at 2.50–3.30 Å, 0 to 1 Sb at 1.93–1.97 Å